## Polymorphs of Na6MgCo2O6 (calculated, ±7 meV/atom)

1) C2, 206.9 Å³ per formula unit, relative energy 78 meV/atom; a = 9.877 Å, b = 8.618 Å, c = 4.870 Å, β = 93.4 °
   Na: 4 to 5 O at 2.23–2.98 Å
   Mg: 4 O at 1.94–1.99 Å
   Co: 3 O at 1.79–1.98 Å
   O: 1 Co at 1.79–1.98 Å, 0 to 1 Mg at 1.94–1.99 Å, 4 to 5 Na at 2.23–2.98 Å

2) P1, 220.1 Å³ per formula unit, relative energy 23 meV/atom; a = 5.609 Å, b = 5.988 Å, c = 7.922 Å, α = 67.9 °, β = 72.5 °, γ = 65.0 °
   Na: 4 to 5 O at 2.23–2.71 Å
   Mg: 4 O at 1.93–2.02 Å
   Co: 3 O at 1.79–1.96 Å
   O: 1 Co at 1.79–1.96 Å, 3 to 5 Na at 2.23–2.71 Å, 0 to 1 Mg at 1.93–2.02 Å

3) P-1, 190.8 Å³ per formula unit, relative energy 50 meV/atom; a = 5.811 Å, b = 5.872 Å, c = 6.177 Å, α = 90.9 °, β = 114.5 °, γ = 94.9 °
   Na: 4 to 6 O at 2.22–2.93 Å
   Mg: 4 O at 2.02–2.06 Å
   Co: 4 O at 1.96–2.01 Å
   O: 1 to 2 Co at 1.96–2.01 Å, 0 to 1 Mg at 2.02–2.06 Å, 4 to 5 Na at 2.22–2.93 Å

4) P1, 209.7 Å³ per formula unit, relative energy 46 meV/atom; a = 4.464 Å, b = 6.531 Å, c = 7.523 Å, α = 100.4 °, β = 94.6 °, γ = 101.7 °
   Na: 4 to 5 O at 2.26–2.94 Å
   Mg: 4 O at 1.96–2.05 Å
   Co: 3 O at 1.77–1.96 Å
   O: 1 Co at 1.77–1.96 Å, 0 to 1 Mg at 1.96–2.05 Å, 4 to 6 Na at 2.26–2.94 Å

5) P-1, 230.1 Å³ per formula unit, relative energy 85 meV/atom; a = 4.299 Å, b = 7.384 Å, c = 8.104 Å, α = 116.5 °, β = 90.8 °, γ = 90.5 °
   Na: 4 O at 2.22–2.83 Å
   Mg: 4 O at 2.00–2.04 Å
   Co: 3 O at 1.80–1.94 Å
   O: 1 Co at 1.80–1.94 Å, 0 to 1 Mg at 2.00–2.04 Å, 3 to 5 Na at 2.22–2.83 Å

6) P1, 187.9 Å³ per formula unit, relative energy 0 meV/atom; a = 5.935 Å, b = 5.997 Å, c = 6.021 Å, α = 118.8 °, β = 90.5 °, γ = 90.6 °
   Na: 4 to 6 O at 2.24–2.94 Å
   Mg: 4 O at 1.96–1.99 Å
   Co: 4 O at 1.95–2.06 Å
   O: 0 to 1 Mg at 1.96–1.99 Å, 1 to 2 Co at 1.95–2.06 Å, 3 to 6 Na at 2.24–2.94 Å